Crystal structures (calculated, from a machine-learned potential, ±0.05 eV per atom)

### RbCr2S4
Space group P-1 (No. 2), 28 atoms in the conventional cell
Cell: a = 6.527 Å, b = 8.931 Å, c = 11.236 Å, α = 69.19 °, β = 89.93 °, γ = 89.90 °
Rb ×2; neighbours 9 S at 3.14–3.87 Å
Rb ×2; neighbours 9 S at 3.16–3.83 Å
Cr ×2; neighbours 4 S at 2.09–2.27 Å
Cr ×2; neighbours 6 S at 2.30–2.46 Å
Cr ×2; neighbours 5 S at 2.27–2.61 Å
Cr ×2; neighbours 5 S at 2.41–2.46 Å
S ×2; neighbours 2 Cr at 2.09–2.40 Å, 3 Rb at 3.16–3.83 Å
S ×2; neighbours 1 S at 2.10 Å, 2 Cr at 2.39–2.46 Å, 2 Rb at 3.22–3.27 Å
S ×2; neighbours 3 Cr at 2.36–2.44 Å, 2 Rb at 3.27–3.37 Å
S ×2; neighbours 3 Cr at 2.27–2.61 Å, 2 Rb at 3.30–3.67 Å
S ×2; neighbours 3 Cr at 2.21–2.44 Å, 2 Rb at 3.29–3.53 Å
S ×2; neighbours 2 Cr at 2.16–2.32 Å, 3 Rb at 3.14–3.55 Å
S ×2; neighbours 3 Cr at 2.33–2.42 Å, 1 Rb at 3.25 Å
S ×2; neighbours 2 Cr at 2.27–2.30 Å, 3 Rb at 3.24–3.87 Å
Volume 153.1 Å³ per formula unit, formation energy −4.99 eV per formula unit

### Sr2CdSn
Space group Fm-3m (No. 225), 16 atoms in the conventional cell
Cell: a = 8.003 Å
Sr ×8; neighbours 4 Sn at 3.47 Å, 4 Cd at 3.47 Å, 6 Sr at 4.00 Å
Cd ×4; neighbours 8 Sr at 3.47 Å
Sn ×4; neighbours 8 Sr at 3.47 Å
Volume 128.1 Å³ per formula unit, formation energy −2.31 eV per formula unit
Same arrangement of atoms: Sc2CuAl, Er2ZnIn, Ca2ZnGe, MgPm2Tl

### Er3FeB7
Space group Cmcm (No. 63), 44 atoms in the conventional cell
Cell: a = 3.370 Å, b = 15.489 Å, c = 9.189 Å
Er ×8; neighbours 11 B at 2.58–2.68 Å, 2 Fe at 2.96–3.01 Å, 7 Er at 3.37–3.56 Å
Er ×4; neighbours 11 B at 2.59–3.31 Å, 1 Fe at 2.94 Å, 8 Er at 3.37–3.56 Å
Fe ×4; neighbours 10 B at 2.25 Å, 5 Er at 2.94–3.01 Å, 2 Fe at 3.37 Å
B ×8; neighbours 3 B at 1.87–1.92 Å, 6 Er at 2.60–2.68 Å
B ×8; neighbours 3 B at 1.77–1.87 Å, 2 Fe at 2.25 Å, 4 Er at 2.59–2.61 Å
B ×8; neighbours 3 B at 1.72–1.90 Å, 2 Fe at 2.25 Å, 4 Er at 2.58–2.60 Å
B ×4; neighbours 2 B at 1.72 Å, 2 Fe at 2.25 Å, 5 Er at 2.61–3.31 Å
Volume 119.9 Å³ per formula unit, formation energy −7.64 eV per formula unit